Crystal structures (computed, ±3 kJ/mol per atom)

KW3Br7
Space group Pnnn (No. 48), 88 atoms in the conventional cell, origin choice 2
Cell: a = 13.651 Å, b = 13.812 Å, c = 13.832 Å
K ×4 at 0.5000 0.0000 0.0000
K ×2 at 0.7500 0.7500 0.2500
K ×2 at 0.2500 0.7500 0.7500
W ×8 at 0.3739 0.9694 0.4584
W ×8 at 0.4695 0.9566 0.6236
W ×8 at 0.9580 0.8765 0.0333
Br ×8 at 0.8020 0.9520 0.1164
Br ×8 at 0.1994 0.9248 0.4027
Br ×8 at 0.4248 0.8989 0.7980
Br ×8 at 0.4470 0.8889 0.3035
Br ×8 at 0.6368 0.8634 0.6316
Br ×8 at 0.1150 0.8028 0.9527
Br ×8 at 0.9022 0.7981 0.4198
Volume 326.0 Å³ per formula unit, formation energy -849 kJ/mol

K2ZnBr4
Space group P2_1 (No. 4), 14 atoms in the conventional cell
Cell: a = 7.216 Å, b = 7.418 Å, c = 8.869 Å, β = 108.54 °
K ×2 at 0.2695 0.2247 0.0696
K ×2 at 0.2142 0.2269 0.5514
Zn ×2 at 0.7785 0.2614 0.7026
Br ×2 at 0.5948 0.2949 0.4257
Br ×2 at 0.5802 0.2855 0.8732
Br ×2 at 0.9759 0.9936 0.7546
Br ×2 at 0.0228 0.4979 0.7694
Volume 225.0 Å³ per formula unit, formation energy -1113 kJ/mol